Relaxed crystal structures (computed, ±0.05 eV/atom)

### CoF4
Space group I4/mcm (No. 140), 20 atoms in the conventional cell
Cell: a = 5.479 Å, c = 9.656 Å
Co ×4 at 0.0000 0.5000 0.0000; neighbours 4 F at 1.70 Å
F ×16 at 0.8427 0.3427 0.1232; neighbours 1 Co at 1.70 Å
Volume 72.5 Å³ per formula unit, formation energy -1.357 eV/atom

### Be4TeO7
Space group F-43m (No. 216), 48 atoms in the conventional cell
Cell: a = 7.548 Å
Be ×16 at 0.8771 0.3771 0.3771; neighbours 4 O at 1.61–1.63 Å
Te ×4 at 0.2500 0.2500 0.2500; neighbours 6 O at 1.91 Å
O ×4 at 0.5000 0.0000 0.5000; neighbours 4 Be at 1.61 Å
O ×24 at 0.7500 0.0025 0.2500; neighbours 2 Be at 1.63 Å, 1 Te at 1.91 Å
Volume 107.5 Å³ per formula unit, formation energy -2.500 eV/atom

### NaTl2Sn
Space group Fm-3m (No. 225), 16 atoms in the conventional cell
Cell: a = 7.507 Å
Na ×4 at 0.0000 0.5000 0.0000; neighbours 8 Tl at 3.25 Å, 6 Sn at 3.75 Å
Tl ×8 at 0.2500 0.2500 0.7500; neighbours 4 Sn at 3.25 Å, 4 Na at 3.25 Å
Sn ×4 at 0.5000 0.5000 0.0000; neighbours 8 Tl at 3.25 Å, 6 Na at 3.75 Å
Volume 105.8 Å³ per formula unit, formation energy -0.097 eV/atom

### RbMg14Mo
Space group Amm2 (No. 38), 32 atoms in the conventional cell
Cell: a = 10.420 Å, b = 6.501 Å, c = 11.172 Å
Rb ×2 at 0.5000 0.5000 0.6958; neighbours 14 Mg at 3.14–4.26 Å, 2 Mo at 3.29 Å
Mg ×2 at 0.0000 0.5000 0.6601; neighbours 12 Mg at 3.07–3.30 Å
Mg ×2 at 0.0000 0.0000 0.6605; neighbours 12 Mg at 3.16–3.34 Å
Mg ×4 at 0.5000 0.2446 0.9344; neighbours 2 Mo at 2.91–3.57 Å, 8 Mg at 3.08–3.49 Å, 2 Rb at 3.14–3.32 Å
Mg ×4 at 0.0000 0.2385 0.9137; neighbours 12 Mg at 3.01–3.40 Å
Mg ×8 at 0.2501 0.2625 0.0807; neighbours 10 Mg at 3.08–3.41 Å, 1 Mo at 3.12 Å, 1 Rb at 3.37 Å
Mg ×4 at 0.2244 0.5000 0.8386; neighbours 11 Mg at 3.01–3.49 Å, 1 Rb at 3.29 Å
Mg ×4 at 0.2712 0.0000 0.8199; neighbours 1 Mo at 3.06 Å, 11 Mg at 3.09–3.39 Å, 2 Rb at 4.26 Å
Mo ×2 at 0.5000 0.0000 0.6483; neighbours 10 Mg at 2.91–3.57 Å, 2 Rb at 3.29 Å
Volume 378.4 Å³ per formula unit, formation energy 0.290 eV/atom

### CdCe2As2O
Space group C2 (No. 5), 12 atoms in the conventional cell
Cell: a = 6.816 Å, b = 4.405 Å, c = 9.082 Å, β = 92.27 °
Ce ×4 at 0.7938 0.5372 0.1544; neighbours 2 O at 2.49–2.54 Å, 3 As at 2.81–2.97 Å, 3 Cd at 3.79–4.10 Å
Cd ×2 at 0.5000 0.5139 0.5000; neighbours 6 As at 2.74–2.93 Å, 6 Ce at 3.79–4.10 Å
As ×4 at 0.8408 0.5130 0.6707; neighbours 3 Cd at 2.74–2.93 Å, 3 Ce at 2.81–2.97 Å
O ×2 at 0.0000 0.8865 0.0000; neighbours 4 Ce at 2.49–2.54 Å
Volume 136.2 Å³ per formula unit, formation energy -1.455 eV/atom

### Na2MnCPO7
Space group P1 (No. 1), 48 atoms in the conventional cell
Cell: a = 6.763 Å, b = 9.945 Å, c = 10.023 Å, α = 119.28 °, β = 90.66 °, γ = 90.45 °
Na ×1 at 0.9835 0.7507 0.7380; neighbours 7 O at 2.30–2.60 Å
Na ×1 at 0.5308 0.7408 0.7674; neighbours 6 O at 2.31–2.53 Å
Na ×1 at 0.9796 0.7680 0.2765; neighbours 6 O at 2.28–2.54 Å
Na ×1 at 0.5110 0.7559 0.2430; neighbours 7 O at 2.25–2.74 Å
Na ×1 at 0.4937 0.2428 0.7435; neighbours 7 O at 2.30–2.87 Å
Na ×1 at 0.0132 0.2308 0.7188; neighbours 6 O at 2.31–2.52 Å
Na ×1 at 0.0143 0.2532 0.2660; neighbours 7 O at 2.23–2.72 Å
Na ×1 at 0.3228 0.1027 0.9810; neighbours 6 O at 2.31–2.82 Å
Mn ×1 at 0.2279 0.6488 0.9305; neighbours 6 O at 1.90–2.18 Å
Mn ×1 at 0.2649 0.6472 0.4312; neighbours 6 O at 1.89–2.19 Å
Mn ×1 at 0.7302 0.3498 0.5619; neighbours 6 O at 1.95–2.19 Å, 1 C at 2.37 Å
Mn ×1 at 0.7573 0.3485 0.0677; neighbours 6 O at 1.89–2.26 Å
P ×1 at 0.7483 0.5786 0.9322; neighbours 4 O at 1.52–1.57 Å
P ×1 at 0.7559 0.5841 0.4299; neighbours 4 O at 1.52–1.57 Å
P ×1 at 0.2429 0.4186 0.5671; neighbours 4 O at 1.51–1.56 Å
P ×1 at 0.2448 0.4188 0.0605; neighbours 4 O at 1.52–1.56 Å
C ×1 at 0.2339 0.9198 0.1044; neighbours 3 O at 1.22–1.32 Å
C ×1 at 0.2695 0.9169 0.6118; neighbours 3 O at 1.24–1.31 Å
C ×1 at 0.7360 0.0809 0.3898; neighbours 3 O at 1.23–1.32 Å, 1 Mn at 2.37 Å
C ×1 at 0.7524 0.0775 0.8921; neighbours 3 O at 1.23–1.31 Å
O ×1 at 0.7437 0.9410 0.3023; neighbours 1 C at 1.23 Å, 2 Na at 2.25–2.28 Å
O ×1 at 0.7483 0.9372 0.8036; neighbours 1 C at 1.23 Å, 2 Na at 2.30–2.31 Å
O ×1 at 0.2518 0.8554 0.9542; neighbours 1 C at 1.32 Å, 1 Mn at 1.95 Å, 3 Na at 2.38–2.60 Å
O ×1 at 0.2591 0.8601 0.4644; neighbours 1 C at 1.30 Å, 1 Mn at 1.98 Å, 2 Na at 2.48–2.60 Å
O ×1 at 0.2263 0.8148 0.1468; neighbours 1 C at 1.31 Å, 1 Mn at 1.98 Å, 2 Na at 2.31–2.35 Å
O ×1 at 0.2820 0.8086 0.6497; neighbours 1 C at 1.31 Å, 1 Mn at 1.98 Å, 2 Na at 2.33–2.39 Å
O ×1 at 0.9143 0.6813 0.9302; neighbours 1 P at 1.52 Å, 1 Mn at 2.15 Å, 1 Na at 2.39 Å
O ×1 at 0.5491 0.6568 0.9543; neighbours 1 P at 1.52 Å, 1 Mn at 2.18 Å, 2 Na at 2.40–2.58 Å
O ×1 at 0.9447 0.6808 0.4609; neighbours 1 P at 1.53 Å, 1 Mn at 2.19 Å, 2 Na at 2.41–2.52 Å
O ×1 at 0.5766 0.6697 0.4202; neighbours 1 P at 1.52 Å, 1 Mn at 2.13 Å, 1 Na at 2.36 Å
O ×1 at 0.7309 0.5476 0.5644; neighbours 1 P at 1.57 Å, 1 Mn at 1.96 Å, 2 Na at 2.44–2.54 Å
O ×1 at 0.2365 0.5764 0.7167; neighbours 1 P at 1.55 Å, 1 Mn at 1.90 Å, 2 Na at 2.38–2.45 Å
O ×1 at 0.7840 0.5430 0.0664; neighbours 1 P at 1.57 Å, 1 Mn at 1.95 Å, 2 Na at 2.54–2.74 Å
O ×1 at 0.2466 0.5726 0.2123; neighbours 1 P at 1.54 Å, 1 Mn at 1.94 Å, 2 Na at 2.45–2.51 Å
O ×1 at 0.7470 0.4230 0.7814; neighbours 1 P at 1.55 Å, 1 Mn at 1.95 Å, 2 Na at 2.36–2.49 Å
O ×1 at 0.1996 0.4564 0.9293; neighbours 1 P at 1.56 Å, 1 Mn at 1.92 Å, 2 Na at 2.52–2.87 Å
O ×1 at 0.7772 0.4290 0.2822; neighbours 1 P at 1.54 Å, 1 Mn at 1.89 Å, 1 Na at 2.33 Å
O ×1 at 0.2585 0.4588 0.4356; neighbours 1 P at 1.56 Å, 1 Mn at 1.89 Å, 1 Na at 2.51 Å
O ×1 at 0.4200 0.3306 0.5739; neighbours 1 P at 1.51 Å, 1 Mn at 2.11 Å, 1 Na at 2.31 Å
O ×1 at 0.0522 0.3280 0.5451; neighbours 1 P at 1.52 Å, 1 Mn at 2.19 Å, 2 Na at 2.39–2.53 Å
O ×1 at 0.4444 0.3394 0.0273; neighbours 1 P at 1.52 Å, 1 Mn at 2.14 Å, 2 Na at 2.31–2.55 Å
O ×1 at 0.0864 0.3082 0.0588; neighbours 1 P at 1.52 Å, 1 Mn at 2.26 Å, 2 Na at 2.42–2.45 Å
O ×1 at 0.7281 0.1863 0.3487; neighbours 1 C at 1.30 Å, 1 Mn at 1.95 Å, 1 Na at 2.33 Å
O ×1 at 0.7690 0.1828 0.8498; neighbours 1 C at 1.31 Å, 1 Mn at 1.99 Å, 2 Na at 2.31–2.36 Å
O ×1 at 0.7375 0.1442 0.5400; neighbours 1 C at 1.32 Å, 1 Mn at 1.95 Å, 2 Na at 2.41–2.45 Å
O ×1 at 0.7335 0.1413 0.0401; neighbours 1 C at 1.31 Å, 1 Mn at 1.95 Å, 2 Na at 2.72–2.82 Å
O ×1 at 0.2273 0.0594 0.1875; neighbours 1 C at 1.22 Å, 2 Na at 2.23–2.41 Å
O ×1 at 0.2649 0.0561 0.7086; neighbours 1 C at 1.24 Å, 3 Na at 2.30–2.56 Å
Volume 147.0 Å³ per formula unit, formation energy -2.187 eV/atom

Relaxed crystal structures (±1.2 kcal/mol per atom)

Li9Co5Mn2O16
Space group P1 (No. 1), 32 atoms in the conventional cell
Cell: a = 4.863 Å, b = 5.683 Å, c = 9.913 Å, α = 105.92 °, β = 99.45 °, γ = 90.58 °
Li ×1 at 0.2531 0.6158 0.7319; neighbours 6 O at 1.92–2.22 Å
Li ×1 at 0.2579 0.1513 0.2723; neighbours 6 O at 1.97–2.34 Å
Li ×1 at 0.7408 0.3682 0.7280; neighbours 6 O at 1.96–2.24 Å
Li ×1 at 0.7519 0.8831 0.2617; neighbours 6 O at 1.94–2.17 Å
Li ×1 at 0.2548 0.1125 0.7380; neighbours 6 O at 1.94–2.25 Å
Li ×1 at 0.2532 0.6336 0.2721; neighbours 6 O at 1.96–2.29 Å
Li ×1 at 0.7451 0.8471 0.7269; neighbours 6 O at 1.96–2.37 Å
Li ×1 at 0.7361 0.3936 0.2713; neighbours 6 O at 1.92–2.36 Å
Li ×1 at 0.4985 0.5002 0.5003; neighbours 6 O at 2.01–2.04 Å
Mn ×1 at 0.0017 0.7492 0.9992; neighbours 6 O at 1.89–1.92 Å
Mn ×1 at 0.0007 0.2498 0.0008; neighbours 6 O at 1.92–2.11 Å
Co ×1 at 0.9998 0.2522 0.4998; neighbours 6 O at 1.90–1.95 Å
Co ×1 at 0.5014 0.5021 0.0014; neighbours 6 O at 1.91–1.93 Å
Co ×1 at 0.4997 0.0005 0.5002; neighbours 6 O at 1.87–1.91 Å
Co ×1 at 0.9989 0.7477 0.4998; neighbours 6 O at 1.90–1.95 Å
Co ×1 at 0.5010 0.9972 0.9987; neighbours 6 O at 1.91–1.93 Å
O ×1 at 0.1408 0.9185 0.8826; neighbours 2 Mn at 1.89–2.11 Å, 1 Co at 1.91 Å, 3 Li at 2.09–2.22 Å
O ×1 at 0.1040 0.4453 0.3847; neighbours 2 Co at 1.90 Å, 4 Li at 1.92–2.04 Å
O ×1 at 0.6328 0.6967 0.8909; neighbours 1 Mn at 1.91 Å, 2 Co at 1.93 Å, 3 Li at 2.17–2.24 Å
O ×1 at 0.6336 0.1790 0.3885; neighbours 2 Co at 1.88–1.91 Å, 4 Li at 1.96–2.04 Å
O ×1 at 0.1275 0.4473 0.8916; neighbours 2 Mn at 1.92 Å, 1 Co at 1.93 Å, 3 Li at 2.22–2.25 Å
O ×1 at 0.1324 0.9485 0.3909; neighbours 3 Co at 1.90–1.95 Å, 3 Li at 2.01–2.04 Å
O ×1 at 0.6262 0.2012 0.8930; neighbours 2 Co at 1.92 Å, 1 Mn at 1.93 Å, 3 Li at 2.13–2.37 Å
O ×1 at 0.6314 0.7136 0.3895; neighbours 2 Co at 1.88–1.91 Å, 4 Li at 1.94–2.01 Å
O ×1 at 0.3665 0.2875 0.6110; neighbours 2 Co at 1.89–1.91 Å, 4 Li at 1.94–2.06 Å
O ×1 at 0.3676 0.8012 0.1067; neighbours 1 Mn at 1.89 Å, 2 Co at 1.92 Å, 3 Li at 2.17–2.34 Å
O ×1 at 0.8685 0.0525 0.6100; neighbours 3 Co at 1.91–1.95 Å, 3 Li at 2.01–2.05 Å
O ×1 at 0.8622 0.5831 0.1168; neighbours 2 Mn at 1.89–2.11 Å, 1 Co at 1.91 Å, 3 Li at 2.05–2.25 Å
O ×1 at 0.3664 0.8200 0.6107; neighbours 2 Co at 1.87–1.91 Å, 4 Li at 1.94–2.02 Å
O ×1 at 0.3777 0.2995 0.1095; neighbours 2 Co at 1.93 Å, 1 Mn at 1.94 Å, 3 Li at 2.12–2.29 Å
O ×1 at 0.8921 0.5530 0.6131; neighbours 2 Co at 1.90 Å, 4 Li at 1.92–2.03 Å
O ×1 at 0.8753 0.0486 0.1081; neighbours 2 Mn at 1.92 Å, 1 Co at 1.93 Å, 3 Li at 2.15–2.36 Å
Volume 259.5 Å³ per formula unit, formation energy -1371 kcal/mol

LiMg2
Space group P-62m (No. 189), 6 atoms in the conventional cell
Cell: a = 5.454 Å, c = 5.034 Å
Li ×2 at 0.6667 0.3333 0.0000; neighbours 9 Mg at 3.10–3.15 Å, 3 Li at 3.15 Å
Mg ×3 at 0.6623 0.0000 0.5000; neighbours 4 Li at 3.10 Å, 8 Mg at 3.12–3.19 Å
Mg ×1 at 0.0000 0.0000 0.0000; neighbours 6 Mg at 3.12 Å, 6 Li at 3.15 Å
Volume 64.8 Å³ per formula unit, formation energy -2 kcal/mol
Same arrangement of atoms: Mg2Cd, Mg2Sn

La2IrSn4
Space group Amm2 (No. 38), 14 atoms in the conventional cell
Cell: a = 4.533 Å, b = 4.578 Å, c = 17.613 Å
La ×2 at 0.0000 0.0000 0.8937; neighbours 10 Sn at 3.26–3.46 Å, 1 Ir at 3.64 Å, 6 La at 4.37–4.58 Å
La ×2 at 0.5000 0.5000 0.6057; neighbours 10 Sn at 3.42–3.77 Å, 4 Ir at 3.52 Å, 6 La at 4.37–4.58 Å
Sn ×2 at 0.0000 0.0000 0.5413; neighbours 1 Ir at 2.56 Å, 2 Sn at 2.93 Å, 6 La at 3.42–3.46 Å
Sn ×2 at 0.5000 0.5000 0.9360; neighbours 2 Sn at 2.93 Å, 6 La at 3.31–3.77 Å
Sn ×2 at 0.0000 0.5000 0.7600; neighbours 2 Ir at 2.63 Å, 4 Sn at 3.22 Å, 4 La at 3.28–3.54 Å
Sn ×2 at 0.5000 0.0000 0.7604; neighbours 2 Ir at 2.61 Å, 4 Sn at 3.22 Å, 4 La at 3.26–3.56 Å
Ir ×2 at 0.0000 0.0000 0.6869; neighbours 5 Sn at 2.56–2.63 Å, 5 La at 3.52–3.64 Å
Volume 182.8 Å³ per formula unit, formation energy -123 kcal/mol

SF6
Space group C2/m (No. 12), 42 atoms in the conventional cell
Cell: a = 13.723 Å, b = 8.108 Å, c = 4.728 Å, β = 95.42 °
S ×4 at 0.1682 0.5000 0.5851; neighbours 6 F at 1.56 Å
S ×2 at 0.0000 0.0000 0.0000; neighbours 6 F at 1.56 Å
F ×8 at 0.8908 0.6359 0.5899; neighbours 1 S at 1.56 Å
F ×4 at 0.4316 0.5000 0.7176; neighbours 1 S at 1.56 Å
F ×8 at 0.9354 0.1358 0.1218; neighbours 1 S at 1.56 Å
F ×4 at 0.7541 0.5000 0.6347; neighbours 1 S at 1.56 Å
F ×4 at 0.9095 0.5000 0.1950; neighbours 1 S at 1.56 Å
F ×8 at 0.7728 0.3641 0.2397; neighbours 1 S at 1.56 Å
Volume 87.3 Å³ per formula unit, formation energy -304 kcal/mol